Crystal structures (computed, ±0.7 kcal/mol per atom)

### CdC7N4S3
Space group Pna2_1 (No. 33), 60 atoms in the conventional cell
Cell: a = 10.389 Å, b = 13.452 Å, c = 7.268 Å
Cd ×4 at 0.6367 0.3279 0.7779
C ×4 at 0.7700 0.4412 0.6066
C ×4 at 0.9178 0.4896 0.6654
C ×4 at 0.8022 0.5495 0.6198
C ×4 at 0.8459 0.5150 0.4352
C ×4 at 0.9188 0.3303 0.9661
C ×4 at 0.8384 0.1398 0.7062
C ×4 at 0.6555 0.2124 0.3006
S ×4 at 0.7938 0.3966 0.0351
S ×4 at 0.9439 0.0502 0.7407
S ×4 at 0.7830 0.1486 0.2146
N ×4 at 0.8940 0.4237 0.5055
N ×4 at 0.0088 0.2841 0.9212
N ×4 at 0.7621 0.2026 0.6855
N ×4 at 0.5767 0.2617 0.3676
Volume 253.9 Å³ per formula unit, formation energy 311 kcal/mol

---

### CdC2N2S2
Space group P2_1/c (No. 14), 28 atoms in the conventional cell
Cell: a = 5.873 Å, b = 12.990 Å, c = 7.373 Å, β = 114.27 °
Cd ×4 at 0.3274 0.8690 0.3817
C ×4 at 0.7730 0.9877 0.2725
C ×4 at 0.8809 0.7509 0.4815
S ×4 at 0.5037 0.0373 0.2527
S ×4 at 0.1465 0.7012 0.4936
N ×4 at 0.9612 0.9532 0.2837
N ×4 at 0.6923 0.7850 0.4708
Volume 128.2 Å³ per formula unit, formation energy 13 kcal/mol

---

### ZnCdC4N4S4
Space group I-4 (No. 82), 28 atoms in the conventional cell
Cell: a = 11.093 Å, c = 4.264 Å
Zn ×2 at 0.0000 0.0000 0.5000
Cd ×2 at 0.5000 0.0000 0.7500
C ×8 at 0.9192 0.2279 0.1252
S ×8 at 0.8720 0.3499 0.9403
N ×8 at 0.9506 0.1405 0.2520
Volume 262.3 Å³ per formula unit, formation energy 7 kcal/mol

Crystal structures (±3 kJ/mol per atom)

### CdCO3
Space group P2_1/c (No. 14), 40 atoms in the conventional cell
Cell: a = 7.064 Å, b = 5.958 Å, c = 13.406 Å, β = 119.21 °
Cd ×4 at 0.8936 0.6757 0.1294; neighbours 7 O at 2.23–2.60 Å
Cd ×4 at 0.3881 0.7924 0.8836; neighbours 7 O at 2.21–2.47 Å
C ×4 at 0.2189 0.9115 0.0648; neighbours 2 O at 1.24–1.28 Å, 1 C at 1.55 Å
C ×4 at 0.2831 0.0283 0.1803; neighbours 2 O at 1.23–1.27 Å, 1 C at 1.55 Å
O ×4 at 0.1878 0.9537 0.2332; neighbours 1 C at 1.27 Å, 3 Cd at 2.33–2.55 Å
O ×4 at 0.0858 0.7564 0.0319; neighbours 1 C at 1.24 Å, 1 Cd at 2.35 Å
O ×4 at 0.4173 0.1817 0.2128; neighbours 1 C at 1.23 Å, 1 Cd at 2.31 Å
O ×4 at 0.3061 0.9946 0.0091; neighbours 1 C at 1.28 Å, 3 Cd at 2.31–2.60 Å
O ×4 at 0.6104 0.4760 0.0024; neighbours 1 O at 1.56 Å, 3 Cd at 2.21–2.47 Å
O ×4 at 0.1534 0.0486 0.7656; neighbours 3 Cd at 2.24–2.29 Å
Volume 61.6 Å³ per formula unit, formation energy -475 kJ/mol

### CdC6O6
Space group P1 (No. 1), 26 atoms in the conventional cell
Cell: a = 5.876 Å, b = 7.351 Å, c = 12.379 Å, α = 85.33 °, β = 77.71 °, γ = 66.45 °
Cd ×1 at 0.8222 0.6646 0.0160; neighbours 2 C at 2.03–2.08 Å
Cd ×1 at 0.9871 0.3362 0.5155; neighbours 2 C at 2.03–2.08 Å
C ×1 at 0.7141 0.6478 0.3097; neighbours 2 O at 1.16 Å
C ×1 at 0.3048 0.5523 0.7229; neighbours 2 O at 1.16 Å
C ×1 at 0.5655 0.0396 0.8959; neighbours 1 O at 1.17 Å, 1 C at 1.32 Å
C ×1 at 0.3592 0.4475 0.2222; neighbours 2 O at 1.16 Å
C ×1 at 0.2099 0.2192 0.0643; neighbours 1 C at 1.22 Å, 1 O at 1.30 Å
C ×1 at 0.8605 0.3520 0.8093; neighbours 2 O at 1.16 Å
C ×1 at 0.0756 0.3898 0.0457; neighbours 1 C at 1.22 Å, 1 Cd at 2.03 Å
C ×1 at 0.9296 0.7821 0.5641; neighbours 1 C at 1.22 Å, 1 O at 1.30 Å
C ×1 at 0.5590 0.9468 0.9913; neighbours 1 C at 1.32 Å, 1 O at 1.43 Å, 1 Cd at 2.08 Å
C ×1 at 0.1062 0.9592 0.3954; neighbours 1 O at 1.17 Å, 1 C at 1.32 Å
C ×1 at 0.0066 0.0534 0.4908; neighbours 1 C at 1.32 Å, 1 O at 1.43 Å, 1 Cd at 2.08 Å
C ×1 at 0.9652 0.6114 0.5455; neighbours 1 C at 1.22 Å, 1 Cd at 2.03 Å
O ×1 at 0.7773 0.7586 0.2521; neighbours 1 C at 1.16 Å
O ×1 at 0.1293 0.6342 0.7907; neighbours 1 C at 1.16 Å
O ×1 at 0.5884 0.1107 0.8081; neighbours 1 C at 1.17 Å
O ×1 at 0.2658 0.3663 0.2901; neighbours 1 C at 1.16 Å
O ×1 at 0.3609 0.0388 0.0832; neighbours 2 C at 1.30–1.43 Å
O ×1 at 0.0347 0.2423 0.7507; neighbours 1 C at 1.16 Å
O ×1 at 0.6543 0.5343 0.3665; neighbours 1 C at 1.16 Å
O ×1 at 0.9005 0.9627 0.5829; neighbours 2 C at 1.30–1.43 Å
O ×1 at 0.4820 0.4698 0.6564; neighbours 1 C at 1.16 Å
O ×1 at 0.2006 0.8868 0.3076; neighbours 1 C at 1.17 Å
O ×1 at 0.4539 0.5292 0.1556; neighbours 1 C at 1.16 Å
O ×1 at 0.6870 0.4646 0.8672; neighbours 1 C at 1.16 Å
Volume 239.5 Å³ per formula unit, formation energy -567 kJ/mol

### CdC2O7
Space group P-1 (No. 2), 20 atoms in the conventional cell
Cell: a = 5.728 Å, b = 6.559 Å, c = 8.909 Å, α = 89.89 °, β = 88.53 °, γ = 64.44 °
Cd ×2 at 0.1716 0.3791 0.8090; neighbours 5 O at 2.04–2.57 Å
C ×2 at 0.3801 0.5817 0.0470; neighbours 2 O at 1.24–1.27 Å, 1 C at 1.55 Å
C ×2 at 0.2870 0.7520 0.5652; neighbours 2 O at 1.15 Å
O ×2 at 0.1641 0.5893 0.0101; neighbours 1 C at 1.27 Å, 2 Cd at 2.25–2.42 Å
O ×2 at 0.4136 0.6905 0.1507; neighbours 1 C at 1.24 Å, 1 Cd at 2.26 Å
O ×2 at 0.1794 0.7193 0.6685; neighbours 1 C at 1.17 Å, 1 Cd at 2.57 Å
O ×2 at 0.4063 0.7778 0.4668; neighbours 1 C at 1.15 Å
O ×2 at 0.0691 0.2273 0.6391; neighbours 1 Cd at 2.04 Å
O ×2 at 0.5320 0.8891 0.8581; neighbours 1 O at 1.21 Å
O ×2 at 0.6701 0.8157 0.7479; neighbours 1 O at 1.21 Å
Volume 150.9 Å³ per formula unit, formation energy -766 kJ/mol